Relaxed crystal structures (calculated, ±0.05 eV per atom)

### VCrRe2
Space group P2/m (No. 10), 4 atoms in the conventional cell
Cell: a = 2.631 Å, b = 4.223 Å, c = 5.003 Å, β = 99.51 °
V ×1 at 0.0000 0.0000 0.0000; neighbours 8 Re at 2.59–3.02 Å, 4 Cr at 2.63–3.01 Å, 2 V at 2.63 Å
Cr ×1 at 0.5000 0.0000 0.5000; neighbours 8 Re at 2.59–3.01 Å, 4 V at 2.63–3.01 Å, 2 Cr at 2.63 Å
Re ×2 at 0.2471 0.5000 0.7492; neighbours 4 V at 2.59–3.02 Å, 4 Cr at 2.59–3.01 Å, 6 Re at 2.61–3.01 Å
Volume 54.8 Å³ per formula unit, formation energy -0.37 eV per formula unit

---

### Li7Mn5O12
Space group P-1 (No. 2), 24 atoms in the conventional cell
Cell: a = 2.920 Å, b = 4.988 Å, c = 14.759 Å, α = 96.15 °, β = 93.67 °, γ = 102.73 °
Li ×2 at 0.0217 0.2682 0.7495; neighbours 6 O at 2.00–2.47 Å
Li ×2 at 0.6596 0.4151 0.9159; neighbours 6 O at 2.06–2.15 Å
Li ×2 at 0.7206 0.9256 0.4266; neighbours 5 O at 1.98–2.19 Å
Li ×1 at 0.0000 0.5000 0.5000; neighbours 6 O at 2.00–2.20 Å
Mn ×2 at 0.6473 0.6678 0.6591; neighbours 6 O at 1.77–2.02 Å
Mn ×2 at 0.3101 0.8270 0.8316; neighbours 6 O at 1.90–2.23 Å, 1 Mn at 2.81 Å
Mn ×1 at 0.0000 0.0000 0.0000; neighbours 6 O at 1.91–2.21 Å, 2 Mn at 2.81 Å
O ×2 at 0.2706 0.9229 0.7076; neighbours 3 Mn at 1.94–2.02 Å, 3 Li at 2.06–2.47 Å
O ×2 at 0.0091 0.1110 0.8782; neighbours 3 Mn at 1.92–2.23 Å, 3 Li at 2.06–2.15 Å
O ×2 at 0.6934 0.2802 0.0461; neighbours 3 Mn at 1.91–2.21 Å, 3 Li at 2.07–2.15 Å
O ×2 at 0.3710 0.4452 0.2134; neighbours 3 Mn at 1.90–2.17 Å, 3 Li at 2.02–2.10 Å
O ×2 at 0.9561 0.5794 0.3704; neighbours 2 Mn at 1.91 Å, 3 Li at 2.00–2.11 Å
O ×2 at 0.6636 0.7957 0.5516; neighbours 1 Mn at 1.77 Å, 5 Li at 1.98–2.20 Å
Volume 207.6 Å³ per formula unit, formation energy -51.95 eV per formula unit


Relaxed crystal structures (±6 kJ/mol per atom)

### Sm2Se3O20
Space group P-1 (No. 2), 50 atoms in the conventional cell
Cell: a = 5.467 Å, b = 6.732 Å, c = 20.043 Å, α = 90.50 °, β = 96.92 °, γ = 112.39 °
Sm ×2 at 0.9424 0.2114 0.6213; neighbours 9 O at 2.24–3.13 Å
Sm ×2 at 0.1002 0.2880 0.8793; neighbours 8 O at 2.25–3.03 Å
Se ×2 at 0.8230 0.6944 0.9303; neighbours 4 O at 1.63 Å
Se ×2 at 0.2340 0.8044 0.5699; neighbours 4 O at 1.63 Å
Se ×2 at 0.5150 0.2457 0.7511; neighbours 4 O at 1.64 Å
O ×2 at 0.2283 0.7096 0.7453; neighbours 1 O at 1.20 Å
O ×2 at 0.7713 0.7859 0.7535; neighbours 1 O at 1.20 Å
O ×2 at 0.2913 0.6968 0.8041; neighbours 1 O at 1.20 Å, 1 Sm at 3.03 Å
O ×2 at 0.7848 0.7804 0.6941; neighbours 1 O at 1.20 Å, 1 Sm at 3.13 Å
O ×2 at 0.5256 0.5286 0.8983; neighbours 1 Se at 1.63 Å, 1 Sm at 2.25 Å
O ×2 at 0.1203 0.9701 0.6024; neighbours 1 Se at 1.63 Å, 1 Sm at 2.24 Å
O ×2 at 0.8152 0.7615 0.0082; neighbours 1 Se at 1.63 Å, 1 Sm at 2.30 Å
O ×2 at 0.0926 0.7391 0.4923; neighbours 1 Se at 1.63 Å, 1 Sm at 2.30 Å
O ×2 at 0.2969 0.1186 0.8014; neighbours 1 Se at 1.64 Å, 1 Sm at 2.49 Å
O ×2 at 0.3598 0.3694 0.7031; neighbours 1 Se at 1.64 Å, 1 Sm at 2.50 Å
O ×2 at 0.9081 0.9102 0.8877; neighbours 1 Se at 1.63 Å, 1 Sm at 2.37 Å
O ×2 at 0.1582 0.5890 0.6123; neighbours 1 Se at 1.63 Å, 1 Sm at 2.38 Å
O ×2 at 0.5556 0.9202 0.5715; neighbours 1 Se at 1.63 Å, 1 Sm at 2.37 Å
O ×2 at 0.0343 0.5781 0.9286; neighbours 1 Se at 1.63 Å, 1 Sm at 2.35 Å
O ×2 at 0.6217 0.1519 0.9338; neighbours 1 O at 1.20 Å, 1 Sm at 2.78 Å
O ×2 at 0.4260 0.3557 0.5480; neighbours 1 O at 1.20 Å, 1 Sm at 3.02 Å
O ×2 at 0.6274 0.4511 0.5859; neighbours 1 O at 1.20 Å, 1 Sm at 2.81 Å
O ×2 at 0.4636 0.9684 0.9308; neighbours 1 O at 1.20 Å
O ×2 at 0.6156 0.1105 0.6993; neighbours 1 Se at 1.65 Å, 1 Sm at 2.42 Å
O ×2 at 0.7942 0.3845 0.8001; neighbours 1 Se at 1.64 Å, 1 Sm at 2.44 Å
Volume 337.9 Å³ per formula unit, formation energy -2783 kJ/mol

### CdP2O8
Space group P-3 (No. 147), 33 atoms in the conventional cell
Cell: a = 11.598 Å, c = 5.421 Å
Cd ×3 at 0.0000 0.5000 0.5000; neighbours 6 O at 2.18–2.62 Å
P ×6 at 0.1817 0.6481 0.0022; neighbours 4 O at 1.48–1.61 Å
O ×6 at 0.2190 0.5358 0.9349; neighbours 2 P at 1.60 Å
O ×6 at 0.1583 0.6502 0.2713; neighbours 1 P at 1.49 Å, 1 Cd at 2.18 Å
O ×6 at 0.0780 0.6328 0.8249; neighbours 1 P at 1.48 Å, 1 Cd at 2.21 Å
O ×6 at 0.8877 0.6481 0.4885; neighbours 1 Cd at 2.62 Å
Volume 210.5 Å³ per formula unit, formation energy -1444 kJ/mol

### Li4Co2MnO7
Space group C2/m (No. 12), 56 atoms in the conventional cell
Cell: a = 18.943 Å, b = 2.820 Å, c = 9.423 Å, β = 115.25 °
Li ×4 at 0.2900 0.5000 0.6570; neighbours 6 O at 1.90–2.16 Å
Li ×4 at 0.0651 0.0000 0.7983; neighbours 6 O at 1.85–2.28 Å
Li ×4 at 0.3761 0.0000 0.9402; neighbours 6 O at 1.88–2.39 Å
Li ×2 at 0.0000 0.5000 0.5000; neighbours 6 O at 2.07–2.09 Å
Li ×2 at 0.0000 0.0000 0.0000; neighbours 6 O at 2.03–2.05 Å
Mn ×4 at 0.3560 0.5000 0.4287; neighbours 6 O at 1.88–1.92 Å
Co ×4 at 0.4298 0.0000 0.7186; neighbours 6 O at 1.84–2.05 Å
Co ×4 at 0.2147 0.5000 0.8595; neighbours 6 O at 1.89–1.95 Å
O ×4 at 0.3244 0.0000 0.5250; neighbours 2 Mn at 1.91 Å, 1 Co at 2.05 Å, 3 Li at 2.11–2.16 Å
O ×4 at 0.1150 0.5000 0.6739; neighbours 2 Mn at 1.92 Å, 1 Co at 1.95 Å, 3 Li at 2.09–2.28 Å
O ×4 at 0.3958 0.5000 0.8075; neighbours 2 Co at 1.89 Å, 4 Li at 1.90–2.03 Å
O ×4 at 0.1879 0.0000 0.9625; neighbours 3 Co at 1.89 Å, 3 Li at 2.18–2.29 Å
O ×4 at 0.4704 0.0000 0.1234; neighbours 1 Co at 1.84 Å, 5 Li at 1.85–2.05 Å
O ×4 at 0.2575 0.5000 0.2482; neighbours 1 Mn at 1.91 Å, 2 Co at 1.94 Å, 3 Li at 2.07–2.39 Å
O ×4 at 0.0451 0.0000 0.4006; neighbours 1 Mn at 1.88 Å, 2 Co at 1.98 Å, 3 Li at 2.07–2.13 Å
Volume 113.8 Å³ per formula unit, formation energy -2523 kJ/mol

### Na4TiSi3GeO12
Space group P3 (No. 143), 126 atoms in the conventional cell
Cell: a = 8.765 Å, c = 21.241 Å
Na ×3 at 0.2999 0.3328 0.2477; neighbours 8 O at 2.37–2.87 Å
Na ×3 at 0.2978 0.9602 0.7544; neighbours 8 O at 2.34–2.92 Å
Na ×3 at 0.9618 0.6671 0.5844; neighbours 8 O at 2.36–2.97 Å
Na ×3 at 0.9579 0.2938 0.0804; neighbours 8 O at 2.34–2.92 Å
Na ×3 at 0.6281 0.9998 0.9178; neighbours 8 O at 2.36–2.86 Å
Na ×3 at 0.6257 0.6266 0.4158; neighbours 8 O at 2.35–2.96 Å
Na ×1 at 0.6667 0.3333 0.4998; neighbours 6 O at 2.38–2.40 Å
Na ×1 at 0.6667 0.3333 0.0001; neighbours 6 O at 2.37 Å
Na ×1 at 0.3333 0.6667 0.8350; neighbours 6 O at 2.36 Å
Na ×1 at 0.3333 0.6667 0.3316; neighbours 6 O at 2.37 Å
Na ×1 at 0.0000 0.0000 0.1647; neighbours 6 O at 2.37 Å
Na ×1 at 0.0000 0.0000 0.6688; neighbours 6 O at 2.38 Å
Ti ×1 at 0.6667 0.3333 0.3525; neighbours 6 O at 1.89–1.99 Å
Ti ×1 at 0.6667 0.3333 0.6481; neighbours 6 O at 1.88–2.01 Å
Ti ×1 at 0.6667 0.3333 0.1442; neighbours 6 O at 1.89–2.01 Å
Ti ×1 at 0.3333 0.6667 0.6899; neighbours 6 O at 1.87–2.02 Å
Ti ×1 at 0.3333 0.6667 0.4778; neighbours 6 O at 1.87–2.02 Å
Ti ×1 at 0.0000 0.0000 0.5209; neighbours 6 O at 1.87–2.01 Å
Si ×3 at 0.9625 0.3341 0.2483; neighbours 4 O at 1.62 Å
Si ×3 at 0.9531 0.6243 0.7545; neighbours 4 O at 1.62 Å
Si ×3 at 0.6235 0.6658 0.5841; neighbours 4 O at 1.61–1.62 Å
Si ×3 at 0.6199 0.9491 0.0814; neighbours 4 O at 1.61–1.63 Å
Si ×3 at 0.2867 0.9999 0.9177; neighbours 4 O at 1.62–1.64 Å
Si ×3 at 0.2865 0.2863 0.4139; neighbours 4 O at 1.61 Å
Ge ×1 at 0.6667 0.3333 0.8578; neighbours 6 O at 1.84–1.93 Å
Ge ×1 at 0.3333 0.6667 0.1864; neighbours 6 O at 1.84–1.92 Å
Ge ×1 at 0.3333 0.6667 0.9772; neighbours 6 O at 1.84–1.93 Å
Ge ×1 at 0.0000 0.0000 0.0217; neighbours 6 O at 1.85–1.93 Å
Ge ×1 at 0.0000 0.0000 0.3094; neighbours 6 O at 1.84–1.92 Å
Ge ×1 at 0.0000 0.0000 0.8138; neighbours 6 O at 1.85–1.91 Å
O ×3 at 0.8687 0.3637 0.3092; neighbours 1 Si at 1.62 Å, 1 Ti at 1.89 Å, 2 Na at 2.52–2.87 Å
O ×3 at 0.8621 0.4985 0.8148; neighbours 1 Si at 1.62 Å, 1 Ge at 1.84 Å, 2 Na at 2.48–2.87 Å
O ×3 at 0.4666 0.3026 0.6917; neighbours 1 Si at 1.63 Å, 1 Ti at 1.88 Å, 2 Na at 2.55–2.92 Å
O ×3 at 0.4658 0.1622 0.1877; neighbours 1 Si at 1.62 Å, 1 Ti at 1.89 Å, 2 Na at 2.53–2.85 Å
O ×3 at 0.5270 0.6863 0.6461; neighbours 1 Si at 1.62 Å, 1 Ti at 1.87 Å, 2 Na at 2.56–2.97 Å
O ×3 at 0.5316 0.8301 0.1438; neighbours 1 Si at 1.62 Å, 1 Ge at 1.84 Å, 2 Na at 2.51–2.92 Å
O ×3 at 0.1383 0.6367 0.0200; neighbours 1 Si at 1.61 Å, 1 Ge at 1.84 Å, 2 Na at 2.47–2.90 Å
O ×3 at 0.1382 0.4934 0.5219; neighbours 1 Si at 1.62 Å, 1 Ti at 1.87 Å, 2 Na at 2.52–2.97 Å
O ×3 at 0.1994 0.0369 0.9789; neighbours 1 Si at 1.62 Å, 1 Ge at 1.85 Å, 2 Na at 2.46–2.86 Å
O ×3 at 0.1951 0.1719 0.4769; neighbours 1 Si at 1.62 Å, 1 Ti at 1.87 Å, 2 Na at 2.56–2.96 Å
O ×3 at 0.8061 0.9731 0.3522; neighbours 1 Si at 1.62 Å, 1 Ge at 1.84 Å, 2 Na at 2.52–2.96 Å
O ×3 at 0.8004 0.8381 0.8566; neighbours 1 Si at 1.62 Å, 1 Ge at 1.85 Å, 2 Na at 2.48–2.85 Å
O ×3 at 0.6966 0.1755 0.4125; neighbours 1 Si at 1.62 Å, 1 Ti at 1.99 Å, 3 Na at 2.35–2.46 Å
O ×3 at 0.6928 0.5175 0.9142; neighbours 1 Si at 1.64 Å, 1 Ge at 1.93 Å, 3 Na at 2.36–2.44 Å
O ×3 at 0.6395 0.4909 0.5860; neighbours 1 Si at 1.61 Å, 1 Ti at 2.01 Å, 3 Na at 2.36–2.45 Å
O ×3 at 0.6421 0.1444 0.0847; neighbours 1 Si at 1.62 Å, 1 Ti at 2.01 Å, 3 Na at 2.37–2.40 Å
O ×3 at 0.3526 0.5003 0.7510; neighbours 1 Si at 1.62 Å, 1 Ti at 2.02 Å, 3 Na at 2.36–2.39 Å
O ×3 at 0.3571 0.8463 0.2442; neighbours 1 Si at 1.62 Å, 1 Ge at 1.92 Å, 3 Na at 2.37–2.47 Å
O ×3 at 0.3079 0.8251 0.9209; neighbours 1 Si at 1.63 Å, 1 Ge at 1.93 Å, 3 Na at 2.37–2.43 Å
O ×3 at 0.3079 0.4802 0.4164; neighbours 1 Si at 1.61 Å, 1 Ti at 2.02 Å, 3 Na at 2.37–2.41 Å
O ×3 at 0.0321 0.8470 0.0785; neighbours 1 Si at 1.63 Å, 1 Ge at 1.93 Å, 3 Na at 2.34–2.48 Å
O ×3 at 0.0252 0.1851 0.5827; neighbours 1 Si at 1.61 Å, 1 Ti at 2.01 Å, 3 Na at 2.37–2.43 Å
O ×3 at 0.9797 0.1585 0.2518; neighbours 1 Si at 1.62 Å, 1 Ge at 1.92 Å, 3 Na at 2.37–2.44 Å
O ×3 at 0.9669 0.8161 0.7571; neighbours 1 Si at 1.63 Å, 1 Ge at 1.91 Å, 3 Na at 2.34–2.52 Å
Volume 235.5 Å³ per formula unit, formation energy -5555 kJ/mol

### Mn8O13F3
Space group P1 (No. 1), 24 atoms in the conventional cell
Cell: a = 4.857 Å, b = 5.408 Å, c = 8.789 Å, α = 90.59 °, β = 90.57 °, γ = 90.32 °
Mn ×1 at 0.2531 0.8310 0.0026; neighbours 5 O at 1.88–1.97 Å, 1 F at 2.07 Å
Mn ×1 at 0.7344 0.1330 0.0057; neighbours 5 O at 1.78–2.01 Å, 1 F at 1.91 Å
Mn ×1 at 0.7368 0.6374 0.2468; neighbours 5 O at 1.78–2.00 Å, 1 F at 1.98 Å
Mn ×1 at 0.2554 0.3362 0.2502; neighbours 5 O at 1.89–1.97 Å, 1 F at 2.14 Å
Mn ×1 at 0.7521 0.1464 0.4999; neighbours 6 O at 1.87–1.92 Å, 2 Mn at 2.80 Å
Mn ×1 at 0.2514 0.8878 0.4998; neighbours 4 O at 1.81–1.88 Å, 2 F at 1.94 Å, 2 Mn at 2.80 Å
Mn ×1 at 0.7670 0.6418 0.7549; neighbours 5 O at 1.80–2.01 Å, 1 F at 1.97 Å
Mn ×1 at 0.2519 0.3506 0.7460; neighbours 4 O at 1.91 Å, 2 F at 2.02–2.11 Å
O ×1 at 0.9113 0.8789 0.1168; neighbours 3 Mn at 1.90–1.97 Å
O ×1 at 0.4215 0.0976 0.1079; neighbours 3 Mn at 1.78–1.97 Å
O ×1 at 0.4234 0.5968 0.1419; neighbours 3 Mn at 1.78–1.95 Å
O ×1 at 0.9136 0.3816 0.1381; neighbours 3 Mn at 1.89–1.96 Å
O ×1 at 0.5823 0.3884 0.3718; neighbours 3 Mn at 1.90–1.92 Å
O ×1 at 0.5734 0.8942 0.3828; neighbours 3 Mn at 1.88–2.00 Å
O ×1 at 0.0747 0.1167 0.3868; neighbours 3 Mn at 1.81–1.91 Å
O ×1 at 0.9309 0.8972 0.6183; neighbours 3 Mn at 1.88–2.01 Å
O ×1 at 0.4288 0.1216 0.6131; neighbours 3 Mn at 1.81–1.91 Å
O ×1 at 0.9219 0.3942 0.6282; neighbours 3 Mn at 1.90–1.92 Å
O ×1 at 0.0817 0.6088 0.8618; neighbours 3 Mn at 1.80–1.92 Å
O ×1 at 0.5845 0.3882 0.8622; neighbours 3 Mn at 1.89–2.01 Å
O ×1 at 0.5805 0.8811 0.8798; neighbours 3 Mn at 1.89–1.95 Å
F ×1 at 0.0747 0.6359 0.3740; neighbours 3 Mn at 1.94–2.14 Å
F ×1 at 0.4351 0.6426 0.6243; neighbours 3 Mn at 1.94–2.11 Å
F ×1 at 0.0596 0.1120 0.8861; neighbours 3 Mn at 1.91–2.07 Å
Volume 230.8 Å³ per formula unit, formation energy -4570 kJ/mol

### PuAu2Si2
Space group I4/mmm (No. 139), 10 atoms in the conventional cell
Cell: a = 4.202 Å, c = 10.270 Å
Pu ×2 at 0.5000 0.5000 0.5000; neighbours 8 Si at 3.18 Å, 8 Au at 3.32 Å, 4 Pu at 4.20 Å
Si ×4 at 0.0000 0.0000 0.3884; neighbours 1 Si at 2.29 Å, 4 Au at 2.54 Å, 4 Pu at 3.18 Å
Au ×4 at 0.0000 0.5000 0.2500; neighbours 4 Si at 2.54 Å, 4 Au at 2.97 Å, 4 Pu at 3.32 Å
Volume 90.7 Å³ per formula unit, formation energy -228 kJ/mol
Same arrangement of atoms: YbPd2Si2, CaRh2P2